# PbGe4O9 polymorphs (computed, machine-learned potential, ±7 meV/atom)

A) C2, 175.3 Å³ per formula unit, energy above the lowest 0 meV/atom
   Ge: 4 to 6 O at 1.73–1.92 Å
   Pb: 7 O at 2.43–2.82 Å
   O: 2 Ge at 1.73–1.92 Å, 0 to 1 Pb at 2.43–2.82 Å

B) P321, 176.1 Å³ per formula unit, energy above the lowest 8 meV/atom
   Ge: 4 to 6 O at 1.73–1.89 Å
   Pb: 8 O at 2.61–3.00 Å
   O: 2 Ge at 1.73–1.89 Å, 0 to 1 Pb at 2.61–3.00 Å